Relaxed crystal structures (computed, ±0.05 eV/atom)

CaB3O9
Space group P-1 (No. 2), 26 atoms in the conventional cell
Cell: a = 5.489 Å, b = 6.261 Å, c = 9.596 Å, α = 74.86 °, β = 86.33 °, γ = 79.20 °
Ca ×2 at 0.9048 0.7634 0.3630; neighbours 8 O at 2.32–3.03 Å
B ×2 at 0.6720 0.6003 0.8415; neighbours 3 O at 1.35–1.38 Å
B ×2 at 0.6595 0.9589 0.6722; neighbours 4 O at 1.45–1.48 Å
B ×2 at 0.0057 0.6798 0.6752; neighbours 3 O at 1.31–1.43 Å
O ×2 at 0.5358 0.8030 0.7801; neighbours 2 B at 1.35–1.45 Å
O ×2 at 0.8935 0.5190 0.7806; neighbours 2 B at 1.38–1.43 Å, 1 Ca at 2.57 Å
O ×2 at 0.9296 0.9020 0.6849; neighbours 2 B at 1.40–1.46 Å, 1 Ca at 2.36 Å
O ×2 at 0.6143 0.4540 0.9691; neighbours 1 B at 1.38 Å, 1 O at 1.44 Å
O ×2 at 0.6292 0.9630 0.5194; neighbours 1 O at 1.45 Å, 1 B at 1.48 Å, 1 Ca at 2.47 Å
O ×2 at 0.5562 0.1843 0.6865; neighbours 1 B at 1.46 Å, 2 Ca at 2.55–3.03 Å
O ×2 at 0.1362 0.6121 0.5707; neighbours 1 B at 1.31 Å, 2 Ca at 2.32 Å
O ×2 at 0.2422 0.9912 0.0276; neighbours 1 O at 1.20 Å
O ×2 at 0.7646 0.8467 0.0732; neighbours 1 O at 1.20 Å, 1 Ca at 2.82 Å
Volume 156.3 Å³ per formula unit, formation energy -1.907 eV/atom

---

Cu
Space group Fm-3m (No. 225), 4 atoms in the conventional cell
Cell: a = 3.596 Å
Cu ×4 at 0.0000 0.0000 0.0000; neighbours 12 Cu at 2.54 Å
Volume 11.6 Å³ per formula unit, formation energy 0.000 eV/atom
Same arrangement of atoms: Pu, Sb, Re, Tb

---

ZrAs2O9
Space group P2_1/c (No. 14), 48 atoms in the conventional cell
Cell: a = 8.774 Å, b = 5.884 Å, c = 15.732 Å, β = 108.16 °
Zr ×4 at 0.2366 0.7710 0.4684; neighbours 6 O at 1.98–2.38 Å
As ×4 at 0.8995 0.7047 0.5629; neighbours 4 O at 1.64–1.78 Å
As ×4 at 0.4175 0.2718 0.1105; neighbours 4 O at 1.59–1.83 Å
O ×4 at 0.0504 0.7565 0.5246; neighbours 1 As at 1.64 Å, 1 Zr at 2.09 Å
O ×4 at 0.9109 0.4708 0.6229; neighbours 1 As at 1.65 Å, 1 Zr at 2.15 Å
O ×4 at 0.8461 0.9440 0.6029; neighbours 1 As at 1.67 Å, 1 Zr at 2.02 Å
O ×4 at 0.1852 0.7606 0.7303; neighbours 1 O at 1.21 Å
O ×4 at 0.2675 0.1068 0.0259; neighbours 2 As at 1.78–1.83 Å, 1 Zr at 2.38 Å
O ×4 at 0.3558 0.5364 0.0741; neighbours 1 As at 1.69 Å, 1 Zr at 2.01 Å
O ×4 at 0.4235 0.1812 0.2070; neighbours 1 As at 1.59 Å
O ×4 at 0.4242 0.7813 0.9260; neighbours 1 As at 1.69 Å, 1 Zr at 1.98 Å
O ×4 at 0.2112 0.5377 0.2272; neighbours 1 O at 1.21 Å
Volume 192.9 Å³ per formula unit, formation energy -1.646 eV/atom

---

LuCo3B2
Space group P6/mmm (No. 191), 6 atoms in the conventional cell
Cell: a = 4.951 Å, c = 3.010 Å
Lu ×1 at 0.0000 0.0000 0.0000; neighbours 6 B at 2.86 Å, 12 Co at 2.90 Å, 2 Lu at 3.01 Å
Co ×3 at 0.5000 0.5000 0.5000; neighbours 4 B at 2.08 Å, 6 Co at 2.48–3.01 Å, 4 Lu at 2.90 Å
B ×2 at 0.6667 0.3333 0.0000; neighbours 6 Co at 2.08 Å, 3 Lu at 2.86 Å
Volume 63.9 Å³ per formula unit, formation energy -0.496 eV/atom
Same arrangement of atoms: GdCo3B2, ErCo3B2, SmRh3B2, GdRh3B2

---

RbC2N3
Space group P1 (No. 1), 48 atoms in the conventional cell
Cell: a = 8.427 Å, b = 8.430 Å, c = 13.667 Å, α = 102.94 °, β = 101.01 °, γ = 109.02 °
Rb ×1 at 0.6604 0.6040 0.9172; neighbours 8 N at 2.97–3.42 Å
Rb ×1 at 0.8361 0.7963 0.6311; neighbours 7 N at 2.96–3.01 Å
Rb ×1 at 0.3104 0.7562 0.4169; neighbours 8 N at 2.97–3.47 Å
Rb ×1 at 0.8346 0.2945 0.1310; neighbours 7 N at 2.96–3.01 Å
Rb ×1 at 0.3401 0.3938 0.0844; neighbours 8 N at 2.97–3.48 Å
Rb ×1 at 0.6907 0.2440 0.5841; neighbours 8 N at 2.97–3.48 Å
Rb ×1 at 0.1657 0.7051 0.8699; neighbours 7 N at 2.96–3.01 Å
Rb ×1 at 0.1645 0.2036 0.3701; neighbours 7 N at 2.96–3.01 Å
C ×1 at 0.1911 0.1102 0.6147; neighbours 2 N at 1.17–1.31 Å
C ×1 at 0.5042 0.9228 0.1142; neighbours 2 N at 1.17–1.31 Å
C ×1 at 0.8864 0.2895 0.8730; neighbours 2 N at 1.17–1.31 Å
C ×1 at 0.4949 0.0805 0.8854; neighbours 2 N at 1.17–1.31 Å
C ×1 at 0.5828 0.4867 0.3733; neighbours 2 N at 1.17–1.31 Å
C ×1 at 0.4838 0.0620 0.2711; neighbours 2 N at 1.17–1.31 Å
C ×1 at 0.9291 0.0453 0.8920; neighbours 2 N at 1.17–1.31 Å
C ×1 at 0.1551 0.5380 0.6089; neighbours 2 N at 1.17–1.31 Å
C ×1 at 0.7915 0.7129 0.2297; neighbours 2 N at 1.17–1.31 Å
C ×1 at 0.8087 0.8899 0.3864; neighbours 2 N at 1.17–1.31 Å
C ×1 at 0.0708 0.9537 0.1091; neighbours 2 N at 1.17–1.31 Å
C ×1 at 0.5142 0.9392 0.7287; neighbours 2 N at 1.17–1.31 Å
C ×1 at 0.2085 0.2875 0.7714; neighbours 2 N at 1.17–1.31 Å
C ×1 at 0.8455 0.4618 0.3920; neighbours 2 N at 1.17–1.31 Å
C ×1 at 0.1143 0.7098 0.1279; neighbours 2 N at 1.17–1.31 Å
C ×1 at 0.4179 0.5133 0.6279; neighbours 2 N at 1.17–1.31 Å
N ×1 at 0.8832 0.8450 0.3149; neighbours 2 C at 1.31 Å, 1 Rb at 2.99 Å
N ×1 at 0.4476 0.0737 0.3503; neighbours 1 C at 1.17 Å, 3 Rb at 2.96–3.16 Å
N ×1 at 0.5137 0.2005 0.9556; neighbours 1 C at 1.17 Å, 3 Rb at 2.99–3.42 Å
N ×1 at 0.9277 0.9029 0.8635; neighbours 1 C at 1.17 Å, 3 Rb at 2.97–3.12 Å
N ×1 at 0.2724 0.5038 0.5674; neighbours 2 C at 1.31 Å, 2 Rb at 3.00–3.26 Å
N ×1 at 0.0414 0.5657 0.6374; neighbours 1 C at 1.17 Å, 3 Rb at 2.97–3.11 Å
N ×1 at 0.2411 0.0553 0.5454; neighbours 1 C at 1.17 Å, 3 Rb at 3.00–3.48 Å
N ×1 at 0.8447 0.3787 0.8276; neighbours 1 C at 1.17 Å, 3 Rb at 3.01–3.12 Å
N ×1 at 0.7241 0.5972 0.1508; neighbours 1 C at 1.17 Å, 3 Rb at 2.96–3.15 Å
N ×1 at 0.9368 0.2042 0.9335; neighbours 2 C at 1.31 Å, 2 Rb at 3.00–3.27 Å
N ×1 at 0.9590 0.4338 0.3633; neighbours 1 C at 1.17 Å, 3 Rb at 2.97–3.12 Å
N ×1 at 0.0636 0.7950 0.0675; neighbours 2 C at 1.31 Å, 2 Rb at 3.00–3.26 Å
N ×1 at 0.5531 0.9262 0.6503; neighbours 1 C at 1.17 Å, 3 Rb at 2.96–3.16 Å
N ×1 at 0.7586 0.9441 0.4558; neighbours 1 C at 1.17 Å, 3 Rb at 3.00–3.47 Å
N ×1 at 0.2761 0.4027 0.8505; neighbours 1 C at 1.17 Å, 3 Rb at 2.96–3.16 Å
N ×1 at 0.1563 0.6204 0.1730; neighbours 1 C at 1.17 Å, 3 Rb at 3.01–3.13 Å
N ×1 at 0.1165 0.1561 0.6859; neighbours 2 C at 1.31 Å, 1 Rb at 3.00 Å
N ×1 at 0.4640 0.9342 0.8130; neighbours 2 C at 1.31 Å, 1 Rb at 2.98 Å
N ×1 at 0.0717 0.0959 0.1378; neighbours 1 C at 1.17 Å, 3 Rb at 2.97–3.11 Å
N ×1 at 0.4896 0.8038 0.0447; neighbours 1 C at 1.17 Å, 3 Rb at 3.00–3.48 Å
N ×1 at 0.7285 0.4965 0.4337; neighbours 2 C at 1.31 Å, 2 Rb at 3.00–3.26 Å
N ×1 at 0.5299 0.0684 0.1856; neighbours 2 C at 1.31 Å, 1 Rb at 2.99 Å
N ×1 at 0.5523 0.5163 0.6731; neighbours 1 C at 1.17 Å, 3 Rb at 3.01–3.13 Å
N ×1 at 0.4482 0.4834 0.3281; neighbours 1 C at 1.17 Å, 3 Rb at 3.01–3.12 Å
Volume 107.1 Å³ per formula unit, formation energy -0.055 eV/atom

---

HoZr
Space group P-6m2 (No. 187), 2 atoms in the conventional cell
Cell: a = 3.360 Å, c = 5.336 Å
Ho ×1 at 0.6667 0.3333 0.0000; neighbours 6 Zr at 3.30 Å, 6 Ho at 3.36 Å
Zr ×1 at 0.3333 0.6667 0.5000; neighbours 6 Ho at 3.30 Å, 6 Zr at 3.36 Å
Volume 52.2 Å³ per formula unit, formation energy 0.082 eV/atom
Same arrangement of atoms: PmZr, PmPr, TcPt, CrRh